# Crystal structures (calculated, machine-learned potential, ±1.2 kcal/mol per atom)

In12Ga4Ir2O15
Space group Pmn2_1 (No. 31), 66 atoms in the conventional cell
Cell: a = 7.424 Å, b = 6.722 Å, c = 19.459 Å
In ×2 at 0.5000 0.0190 0.2596; neighbours 4 O at 2.15–2.37 Å, 1 Ir at 2.62 Å
In ×2 at 0.5000 0.4958 0.7437; neighbours 4 O at 2.19–2.35 Å, 1 Ir at 2.63 Å
In ×4 at 0.7717 0.7262 0.6225; neighbours 4 O at 2.16–2.37 Å, 1 Ir at 2.61 Å
In ×4 at 0.7658 0.7727 0.3705; neighbours 4 O at 2.13–2.27 Å, 1 Ir at 2.57 Å
In ×4 at 0.2414 0.2660 0.3782; neighbours 4 O at 2.13–2.33 Å, 1 Ir at 2.61 Å
In ×4 at 0.2484 0.2317 0.6364; neighbours 3 O at 2.11–2.17 Å, 1 Ir at 2.58 Å
In ×2 at 0.5000 0.2163 0.5072; neighbours 1 Ir at 2.61 Å, 2 O at 2.95 Å
In ×2 at 0.5000 0.7023 0.4918; neighbours 2 O at 2.50 Å
Ga ×2 at 0.5000 0.5113 0.2521; neighbours 4 O at 1.84–1.90 Å
Ga ×2 at 0.5000 0.9782 0.7511; neighbours 4 O at 1.84–1.88 Å
Ga ×2 at 0.5000 0.9862 0.0059; neighbours 4 O at 1.83 Å
Ga ×2 at 0.5000 0.4690 0.9801; neighbours 5 O at 1.81–2.04 Å
Ir ×2 at 0.5000 0.4833 0.6088; neighbours 5 In at 2.58–2.63 Å
Ir ×2 at 0.5000 0.0079 0.3942; neighbours 6 In at 2.57–2.62 Å
O ×4 at 0.7174 0.5130 0.2980; neighbours 1 Ga at 1.84 Å, 3 In at 2.27–2.35 Å
O ×4 at 0.7155 0.9798 0.7048; neighbours 1 Ga at 1.84 Å, 3 In at 2.17–2.37 Å
O ×2 at 0.5000 0.2832 0.1973; neighbours 1 Ga at 1.87 Å, 3 In at 2.15–2.23 Å
O ×2 at 0.5000 0.2143 0.8026; neighbours 1 Ga at 1.88 Å, 3 In at 2.18–2.21 Å
O ×2 at 0.5000 0.7402 0.1945; neighbours 1 Ga at 1.90 Å, 3 In at 2.17–2.26 Å
O ×2 at 0.5000 0.7589 0.8105; neighbours 1 Ga at 1.87 Å, 3 In at 2.19–2.23 Å
O ×4 at 0.6912 0.0002 0.0663; neighbours 1 Ga at 1.85 Å, 3 In at 2.11–2.95 Å
O ×4 at 0.7361 0.4730 0.9400; neighbours 1 Ga at 1.92 Å, 3 In at 2.13–2.50 Å
O ×2 at 0.5000 0.1860 0.9420; neighbours 2 Ga at 1.83–2.04 Å, 2 In at 2.24 Å
O ×2 at 0.5000 0.4161 0.0713; neighbours 1 Ga at 1.81 Å, 2 In at 2.19 Å
O ×2 at 0.5000 0.7571 0.9540; neighbours 2 Ga at 1.84–2.00 Å, 2 In at 2.33 Å
Volume 485.5 Å³ per formula unit, formation energy -1249 kcal/mol

Cs3Mo4P3O16
Space group R3m (No. 160), 78 atoms in the conventional cell
Cell: a = 10.852 Å, c = 13.435 Å
Cs ×9 at 0.6741 0.8370 0.8349; neighbours 10 O at 3.19–3.96 Å
Mo ×3 at 0.0000 0.0000 0.6107; neighbours 6 O at 2.05–2.10 Å, 3 Mo at 2.50 Å
Mo ×9 at 0.9186 0.8371 0.4637; neighbours 6 O at 1.99–2.09 Å, 3 Mo at 2.50–2.65 Å
P ×9 at 0.6677 0.8338 0.3334; neighbours 4 O at 1.54 Å
O ×9 at 0.9103 0.8207 0.7036; neighbours 1 P at 1.54 Å, 1 Mo at 2.10 Å, 2 Cs at 3.19 Å
O ×18 at 0.0111 0.7516 0.3707; neighbours 1 P at 1.54 Å, 1 Mo at 2.09 Å, 2 Cs at 3.20 Å
O ×3 at 0.0000 0.0000 0.3694; neighbours 3 Mo at 1.99 Å
O ×9 at 0.0984 0.9016 0.5444; neighbours 3 Mo at 2.03–2.05 Å, 2 Cs at 3.96 Å
O ×9 at 0.8286 0.6572 0.5518; neighbours 1 P at 1.55 Å, 1 Mo at 2.06 Å, 2 Cs at 3.20 Å
Volume 456.7 Å³ per formula unit, formation energy -1406 kcal/mol

LuAsSe
Space group Pnma (No. 62), 12 atoms in the conventional cell
Cell: a = 17.008 Å, b = 3.820 Å, c = 3.840 Å
Lu ×4 at 0.8606 0.2500 0.7331; neighbours 5 Se at 2.83–2.94 Å, 4 As at 3.00–3.07 Å
As ×4 at 0.5013 0.7500 0.7190; neighbours 2 As at 2.55 Å, 4 Lu at 3.00–3.07 Å
Se ×4 at 0.6880 0.2500 0.7352; neighbours 5 Lu at 2.83–2.94 Å
Volume 62.4 Å³ per formula unit, formation energy -110 kcal/mol

CeZnIn
Space group P6_3mc (No. 186), 6 atoms in the conventional cell
Cell: a = 4.718 Å, c = 7.580 Å
Ce ×2 at 0.0000 0.0000 0.4936; neighbours 6 Zn at 3.14–3.52 Å, 6 In at 3.21–3.43 Å, 8 Ce at 3.79–4.72 Å
Zn ×2 at 0.6667 0.3333 0.2882; neighbours 4 In at 2.78–3.26 Å, 6 Ce at 3.14–3.52 Å
In ×2 at 0.6667 0.3333 0.7180; neighbours 4 Zn at 2.78–3.26 Å, 6 Ce at 3.21–3.43 Å
Volume 73.1 Å³ per formula unit, formation energy -40 kcal/mol

Er7Ni2Te2
Space group Imm2 (No. 44), 22 atoms in the conventional cell
Cell: a = 3.827 Å, b = 15.322 Å, c = 9.371 Å
Er ×2 at 0.5000 0.0000 0.8210; neighbours 3 Te at 3.13–3.18 Å, 12 Er at 3.60–4.38 Å, 2 Ni at 3.72 Å
Er ×4 at 0.5000 0.6853 0.4401; neighbours 3 Ni at 2.76–3.10 Å, 1 Te at 3.15 Å, 10 Er at 3.37–3.83 Å
Er ×4 at 0.0000 0.1459 0.5865; neighbours 3 Ni at 2.81–3.65 Å, 2 Te at 3.10 Å, 11 Er at 3.37–4.47 Å
Er ×4 at 0.5000 0.8679 0.2361; neighbours 2 Ni at 2.76 Å, 3 Te at 3.07–3.13 Å, 10 Er at 3.39–4.38 Å
Ni ×4 at 0.5000 0.2381 0.7460; neighbours 9 Er at 2.76–3.72 Å
Te ×2 at 0.0000 0.0000 0.0849; neighbours 8 Er at 3.13–3.15 Å
Te ×2 at 0.5000 0.0000 0.4820; neighbours 7 Er at 3.07–3.18 Å
Volume 274.8 Å³ per formula unit, formation energy -191 kcal/mol

Na6Y4Ta4Si7S5O48
Space group P1 (No. 1), 222 atoms in the conventional cell
Cell: a = 8.929 Å, b = 15.531 Å, c = 22.605 Å, α = 89.82 °, β = 89.99 °, γ = 89.99 °
Na: neighbours 4 to 8 O at 2.21–3.05 Å
Y: neighbours 6 to 7 O at 2.03–3.10 Å
Ta: neighbours 6 O at 1.82–2.24 Å
Si: neighbours 4 O at 1.57–1.70 Å
S: neighbours 4 O at 1.44–1.51 Å
O: neighbours 0 to 1 S at 1.44–1.51 Å, 0 to 1 Ta at 1.82–2.24 Å, 0 to 1 Si at 1.57–1.70 Å, 0 to 2 Na at 2.21–3.05 Å, 0 to 2 Y at 2.03–3.10 Å
Volume 1044.9 Å³ per formula unit, formation energy -4664 kcal/mol

Na2MgSm2Ti3O10
Space group I-4m2 (No. 119), 36 atoms in the conventional cell
Cell: a = 3.891 Å, c = 26.577 Å
Na ×4 at 0.0000 0.0000 0.6895; neighbours 9 O at 2.25–2.88 Å
Sm ×4 at 0.0000 0.0000 0.5715; neighbours 12 O at 2.67–2.80 Å
Mg ×2 at 0.5000 0.0000 0.7500; neighbours 4 O at 2.08 Å
Ti ×4 at 0.0000 0.0000 0.8526; neighbours 6 O at 1.95–1.99 Å
Ti ×2 at 0.0000 0.0000 0.0000; neighbours 6 O at 1.93 Å
O ×4 at 0.5000 0.0000 0.8528; neighbours 2 Ti at 1.95 Å, 2 Na at 2.25 Å, 2 Sm at 2.80 Å
O ×4 at 0.0000 0.5000 0.8599; neighbours 2 Ti at 1.96 Å, 2 Na at 2.35 Å, 2 Sm at 2.67 Å
O ×4 at 0.0000 0.0000 0.7781; neighbours 1 Ti at 1.98 Å, 2 Mg at 2.08 Å, 5 Na at 2.36–2.88 Å
O ×4 at 0.5000 0.0000 0.9994; neighbours 2 Ti at 1.95 Å, 4 Sm at 2.71–2.73 Å
O ×4 at 0.5000 0.5000 0.5727; neighbours 2 Ti at 1.93–1.99 Å, 4 Sm at 2.75 Å
Volume 201.2 Å³ per formula unit, formation energy -1250 kcal/mol

Na2Cl
Space group P1 (No. 1), 6 atoms in the conventional cell
Cell: a = 3.653 Å, b = 6.685 Å, c = 7.668 Å, α = 90.42 °, β = 90.35 °, γ = 90.01 °
Na ×1 at 0.9986 0.0617 0.4968; neighbours 1 Cl at 2.72 Å
Na ×1 at 0.4995 0.9974 0.9691; neighbours 4 Cl at 2.70–2.78 Å
Na ×1 at 0.5022 0.4971 0.1982; neighbours 4 Cl at 2.73–2.82 Å
Na ×1 at 0.4984 0.5644 0.7005; neighbours 2 Cl at 2.88 Å
Cl ×1 at 0.0015 0.1953 0.1630; neighbours 5 Na at 2.70–2.73 Å
Cl ×1 at 0.9998 0.6842 0.9723; neighbours 6 Na at 2.78–2.89 Å
Volume 93.6 Å³ per formula unit, formation energy -87 kcal/mol